## Relaxed crystal structures (calculated, ±0.05 eV/atom)

Ho3TlC
Space group P1 (No. 1), 5 atoms in the conventional cell
Cell: a = 5.844 Å, b = 5.845 Å, c = 5.848 Å, α = 96.57 °, β = 94.48 °, γ = 93.91 °
Ho ×1 at 0.5977 0.6055 0.0026; neighbours 1 C at 2.17 Å, 2 Tl at 3.05–3.13 Å, 6 Ho at 3.47–4.06 Å
Ho ×1 at 0.0040 0.5944 0.5965; neighbours 1 C at 2.17 Å, 2 Tl at 3.05–3.10 Å, 6 Ho at 3.49–4.07 Å
Ho ×1 at 0.5954 0.0030 0.6053; neighbours 1 C at 2.17 Å, 2 Tl at 3.05–3.12 Å, 6 Ho at 3.47–4.07 Å
Tl ×1 at 0.4809 0.4731 0.4711; neighbours 6 Ho at 3.05–3.13 Å
C ×1 at 0.8220 0.8239 0.8245; neighbours 3 Ho at 2.17 Å
Volume 197.2 Å³ per formula unit, formation energy 0.524 eV/atom

Ti4Fe5Sb5
Space group R3m (No. 160), 42 atoms in the conventional cell
Cell: a = 3.233 Å, c = 81.415 Å
Ti ×3 at 0.6667 0.3333 0.2885; neighbours 3 Fe at 2.55 Å, 4 Sb at 2.87–3.62 Å, 6 Ti at 3.23 Å
Ti ×3 at 0.3333 0.6667 0.2173; neighbours 3 Fe at 2.56 Å, 4 Sb at 2.87–3.63 Å, 6 Ti at 3.23 Å
Ti ×3 at 0.0000 0.0000 0.1459; neighbours 3 Fe at 2.56 Å, 4 Sb at 2.87–3.63 Å, 6 Ti at 3.23 Å
Ti ×3 at 0.6667 0.3333 0.0744; neighbours 3 Fe at 2.54 Å, 3 Sb at 2.88 Å, 6 Ti at 3.23 Å
Fe ×3 at 0.0000 0.0000 0.0045; neighbours 6 Sb at 2.62–2.68 Å, 6 Fe at 3.23 Å
Fe ×3 at 0.3333 0.6667 0.2672; neighbours 3 Ti at 2.55 Å, 3 Sb at 2.65 Å, 6 Fe at 3.23 Å
Fe ×3 at 0.0000 0.0000 0.1958; neighbours 3 Ti at 2.56 Å, 3 Sb at 2.65 Å, 6 Fe at 3.23 Å
Fe ×3 at 0.6667 0.3333 0.1244; neighbours 3 Ti at 2.56 Å, 3 Sb at 2.65 Å, 6 Fe at 3.23 Å
Fe ×3 at 0.3333 0.6667 0.0532; neighbours 3 Ti at 2.54 Å, 3 Sb at 2.77 Å, 6 Fe at 3.23 Å
Sb ×3 at 0.6667 0.3333 0.0281; neighbours 6 Fe at 2.68–2.77 Å, 6 Sb at 3.23 Å
Sb ×3 at 0.0000 0.0000 0.1013; neighbours 3 Fe at 2.65 Å, 4 Ti at 2.88–3.63 Å, 6 Sb at 3.23 Å
Sb ×3 at 0.3333 0.6667 0.1727; neighbours 3 Fe at 2.65 Å, 4 Ti at 2.87–3.63 Å, 6 Sb at 3.23 Å
Sb ×3 at 0.0000 0.0000 0.3153; neighbours 3 Fe at 2.62 Å, 3 Ti at 2.87 Å, 6 Sb at 3.23 Å
Sb ×3 at 0.6667 0.3333 0.2440; neighbours 3 Fe at 2.65 Å, 4 Ti at 2.87–3.62 Å, 6 Sb at 3.23 Å
Volume 245.6 Å³ per formula unit, formation energy 0.096 eV/atom

## Relaxed crystal structures (±5 kJ/mol per atom)

### Li2Mn3GaO8
Space group P2/c (No. 13), 28 atoms in the conventional cell
Cell: a = 5.789 Å, b = 5.846 Å, c = 9.938 Å, β = 125.32 °
Li ×4 at 0.3615 0.7483 0.8731; neighbours 4 O at 1.92–1.98 Å
Mn ×2 at 0.0000 0.0000 0.5000; neighbours 6 O at 1.90 Å
Mn ×2 at 0.0000 0.5000 0.5000; neighbours 6 O at 1.92–2.14 Å
Mn ×2 at 0.0000 0.2375 0.7500; neighbours 6 O at 1.90–1.92 Å
Ga ×2 at 0.5000 0.7525 0.2500; neighbours 6 O at 1.97–1.99 Å
O ×4 at 0.7770 0.7785 0.0166; neighbours 3 Mn at 1.90–2.14 Å, 1 Li at 1.97 Å
O ×4 at 0.2222 0.7513 0.0081; neighbours 2 Mn at 1.91 Å, 1 Li at 1.92 Å, 1 Ga at 1.97 Å
O ×4 at 0.2302 0.9815 0.2341; neighbours 2 Mn at 1.90–1.92 Å, 1 Li at 1.94 Å, 1 Ga at 1.99 Å
O ×4 at 0.2293 0.4640 0.7402; neighbours 2 Mn at 1.92–1.96 Å, 1 Ga at 1.97 Å, 1 Li at 1.98 Å
Volume 137.2 Å³ per formula unit, formation energy -2876 kJ/mol

---

### BaMgNdMn2O5
Space group Pmm2 (No. 25), 10 atoms in the conventional cell
Cell: a = 3.706 Å, b = 4.110 Å, c = 11.441 Å
Ba ×1 at 0.0000 0.0000 0.5824; neighbours 6 O at 2.77–3.23 Å
Nd ×1 at 0.0000 0.0000 0.9394; neighbours 6 O at 2.20–2.57 Å
Mg ×1 at 0.0000 0.0000 0.2345; neighbours 4 O at 2.09–2.44 Å
Mn ×1 at 0.5000 0.5000 0.1378; neighbours 4 O at 1.99–2.11 Å
Mn ×1 at 0.5000 0.5000 0.7743; neighbours 5 O at 1.99–2.15 Å
O ×1 at 0.5000 0.0000 0.8142; neighbours 2 Mn at 2.10 Å, 2 Nd at 2.34 Å, 2 Ba at 3.23 Å
O ×1 at 0.0000 0.5000 0.2022; neighbours 2 Mn at 1.99 Å, 2 Mg at 2.09 Å
O ×1 at 0.0000 0.5000 0.8697; neighbours 2 Mn at 2.15 Å, 2 Nd at 2.20 Å
O ×1 at 0.5000 0.0000 0.0951; neighbours 2 Mn at 2.11 Å, 2 Mg at 2.44 Å, 2 Nd at 2.57 Å
O ×1 at 0.5000 0.5000 0.6003; neighbours 1 Mn at 1.99 Å, 4 Ba at 2.77 Å
Volume 174.3 Å³ per formula unit, formation energy -2324 kJ/mol

---

### Hf6Pd7Ga16
Space group Fm-3m (No. 225), 116 atoms in the conventional cell
Cell: a = 12.291 Å
Hf ×24 at 0.0000 0.5000 0.6872; neighbours 8 Ga at 2.81–3.16 Å, 5 Pd at 3.17–3.84 Å, 4 Hf at 3.25 Å
Ga ×32 at 0.1212 0.6212 0.8788; neighbours 4 Pd at 2.58–2.69 Å, 6 Ga at 2.77–2.98 Å, 3 Hf at 3.16 Å
Ga ×32 at 0.8397 0.3397 0.6603; neighbours 3 Pd at 2.51 Å, 3 Ga at 2.77 Å, 3 Hf at 2.81 Å
Pd ×4 at 0.0000 0.0000 0.5000; neighbours 8 Ga at 2.58 Å, 6 Hf at 3.84 Å
Pd ×24 at 0.7500 0.7500 0.5000; neighbours 8 Ga at 2.51–2.69 Å, 4 Hf at 3.17 Å
Volume 464.2 Å³ per formula unit, formation energy -1773 kJ/mol
Same arrangement of atoms: Zr6Pt7Ga16, Zr6Rh7Ga16

---

### Mg17As6O32
Space group P2_1/c (No. 14), 110 atoms in the conventional cell
Cell: a = 9.777 Å, b = 11.969 Å, c = 10.413 Å, β = 110.76 °
Mg ×4 at 0.2443 1.0000 0.2545; neighbours 6 O at 2.02–2.15 Å
Mg ×4 at 0.2447 0.8794 0.4947; neighbours 6 O at 2.02–2.16 Å
Mg ×4 at 0.7660 0.0007 0.2529; neighbours 6 O at 2.01–2.16 Å
Mg ×2 at 0.5000 0.0000 0.0000; neighbours 6 O at 2.12 Å
Mg ×4 at 0.4993 0.2581 0.9978; neighbours 6 O at 2.07–2.19 Å
Mg ×4 at 0.5019 0.8794 0.2611; neighbours 6 O at 2.06–2.20 Å
Mg ×4 at 0.2340 0.2478 0.7433; neighbours 6 O at 2.01–2.18 Å
Mg ×4 at 0.2347 0.1248 0.9936; neighbours 6 O at 2.03–2.13 Å
Mg ×4 at 0.7687 0.2487 0.7552; neighbours 6 O at 1.98–2.16 Å
As ×4 at 0.4993 0.8737 0.7515; neighbours 6 O at 1.79–1.87 Å
As ×4 at 0.9240 0.1248 0.0564; neighbours 4 O at 1.67–1.71 Å
As ×4 at 0.0768 0.1253 0.4423; neighbours 4 O at 1.67–1.71 Å
O ×4 at 0.6200 0.0203 0.3504; neighbours 1 As at 1.79 Å, 3 Mg at 2.04–2.07 Å
O ×4 at 0.6202 0.8675 0.6563; neighbours 1 As at 1.79 Å, 3 Mg at 2.03–2.08 Å
O ×4 at 0.1114 0.1248 0.1199; neighbours 1 As at 1.71 Å, 3 Mg at 2.07–2.14 Å
O ×4 at 0.1322 0.0105 0.3843; neighbours 1 As at 1.67 Å, 2 Mg at 2.02 Å
O ×4 at 0.8682 0.0102 0.1160; neighbours 1 As at 1.67 Å, 2 Mg at 2.01 Å
O ×4 at 0.8677 0.8757 0.3864; neighbours 1 As at 1.67 Å, 2 Mg at 2.01–2.05 Å
O ×4 at 0.6156 0.9827 0.8630; neighbours 1 As at 1.85 Å, 4 Mg at 2.12–2.16 Å
O ×4 at 0.6153 0.2653 0.8590; neighbours 1 As at 1.83 Å, 4 Mg at 2.13–2.20 Å
O ×4 at 0.6343 0.8759 0.1288; neighbours 6 Mg at 2.09–2.20 Å
O ×4 at 0.6140 0.1272 0.1385; neighbours 1 As at 1.85 Å, 4 Mg at 2.12–2.17 Å
O ×4 at 0.1315 0.2594 0.8835; neighbours 1 As at 1.67 Å, 2 Mg at 2.03–2.05 Å
O ×4 at 0.8692 0.2595 0.6136; neighbours 1 As at 1.67 Å, 2 Mg at 2.05–2.09 Å
O ×4 at 0.8693 0.1223 0.8855; neighbours 1 As at 1.67 Å, 2 Mg at 2.04–2.09 Å
O ×4 at 0.6417 0.1325 0.6355; neighbours 5 Mg at 1.98–2.07 Å
O ×4 at 0.3849 0.2636 0.6330; neighbours 1 As at 1.87 Å, 4 Mg at 2.10–2.18 Å
O ×4 at 0.1102 0.6254 0.1200; neighbours 1 As at 1.71 Å, 3 Mg at 2.07–2.16 Å
Volume 569.7 Å³ per formula unit, formation energy -13885 kJ/mol

---

### Tm3Cu4Si4
Space group Immm (No. 71), 22 atoms in the conventional cell
Cell: a = 4.074 Å, b = 6.476 Å, c = 13.464 Å
Tm ×4 at 0.0000 0.5000 0.3706; neighbours 6 Cu at 2.90–2.98 Å, 8 Si at 2.91–3.44 Å, 5 Tm at 3.48–4.07 Å
Tm ×2 at 0.5000 0.5000 0.0000; neighbours 6 Si at 2.88–2.91 Å, 8 Cu at 3.30 Å, 6 Tm at 3.68–4.07 Å
Cu ×8 at 0.5000 0.8088 0.3308; neighbours 4 Si at 2.41–2.53 Å, 3 Cu at 2.48–3.08 Å, 5 Tm at 2.90–3.30 Å
Si ×4 at 0.5000 0.5000 0.2163; neighbours 6 Cu at 2.47–2.53 Å, 5 Tm at 2.91–3.44 Å
Si ×4 at 0.0000 0.1853 0.0000; neighbours 1 Si at 2.40 Å, 2 Cu at 2.41 Å, 6 Tm at 2.88–2.94 Å
Volume 177.6 Å³ per formula unit, formation energy -703 kJ/mol

---

### Ni3Ge
Space group Pm-3m (No. 221), 4 atoms in the conventional cell
Cell: a = 3.550 Å
Ni ×3 at 0.0000 0.5000 0.0000; neighbours 4 Ge at 2.51 Å, 8 Ni at 2.51 Å
Ge ×1 at 0.5000 0.5000 0.5000; neighbours 12 Ni at 2.51 Å
Volume 44.8 Å³ per formula unit, formation energy -128 kJ/mol
Same arrangement of atoms: Y3Cd, MnAu3, Na3Ca, AuHg3

---

### Li7Mn4P8O28
Space group P-1 (No. 2), 94 atoms in the conventional cell
Cell: a = 9.648 Å, b = 9.731 Å, c = 11.094 Å, α = 102.19 °, β = 90.24 °, γ = 90.17 °
Li ×2 at 0.2805 0.1141 0.4504; neighbours 5 O at 1.94–2.41 Å
Li ×2 at 0.5875 0.1872 0.5532; neighbours 4 O at 1.91–2.00 Å
Li ×2 at 0.8937 0.0862 0.0276; neighbours 4 O at 1.89–1.96 Å
Li ×2 at 0.0869 0.3452 0.9582; neighbours 5 O at 1.92–2.35 Å
Li ×2 at 0.5898 0.1577 0.0362; neighbours 5 O at 1.92–2.47 Å
Li ×2 at 0.3935 0.4106 0.9712; neighbours 4 O at 1.87–1.98 Å
Li ×2 at 0.0335 0.3770 0.4978; neighbours 4 O at 1.87–2.00 Å
Mn ×2 at 0.0789 0.2003 0.6746; neighbours 6 O at 2.11–2.26 Å
Mn ×2 at 0.7861 0.2517 0.8170; neighbours 5 O at 2.11–2.21 Å
Mn ×2 at 0.2871 0.2467 0.1798; neighbours 5 O at 2.05–2.27 Å
Mn ×2 at 0.5770 0.3015 0.3295; neighbours 6 O at 1.89–2.27 Å
P ×2 at 0.5407 0.0195 0.7516; neighbours 4 O at 1.49–1.59 Å
P ×2 at 0.2964 0.1146 0.8923; neighbours 4 O at 1.49–1.61 Å
P ×2 at 0.0703 0.0628 0.2436; neighbours 4 O at 1.50–1.60 Å
P ×2 at 0.8442 0.1247 0.4216; neighbours 4 O at 1.50–1.60 Å
P ×2 at 0.3446 0.3835 0.5784; neighbours 4 O at 1.50–1.60 Å
P ×2 at 0.5623 0.4393 0.7564; neighbours 4 O at 1.49–1.60 Å
P ×2 at 0.9567 0.5232 0.7546; neighbours 4 O at 1.49–1.60 Å
P ×2 at 0.7929 0.3826 0.1066; neighbours 4 O at 1.49–1.59 Å
O ×2 at 0.5829 0.0245 0.6232; neighbours 1 P at 1.49 Å, 2 Li at 1.91–1.94 Å
O ×2 at 0.1741 0.0245 0.5616; neighbours 1 P at 1.51 Å, 1 Li at 1.95 Å, 1 Mn at 2.11 Å
O ×2 at 0.9131 0.0840 0.7308; neighbours 1 P at 1.52 Å, 2 Mn at 2.11–2.13 Å
O ×2 at 0.6349 0.0988 0.8525; neighbours 1 P at 1.51 Å, 1 Li at 2.05 Å, 1 Mn at 2.18 Å
O ×2 at 0.3938 0.0937 0.7722; neighbours 2 P at 1.59–1.61 Å
O ×2 at 0.1675 0.1811 0.8534; neighbours 1 P at 1.51 Å, 1 Li at 1.93 Å, 1 Mn at 2.20 Å
O ×2 at 0.3736 0.2161 0.9975; neighbours 1 P at 1.55 Å, 2 Li at 1.98–2.23 Å, 1 Mn at 2.15 Å
O ×2 at 0.7207 0.0267 0.0776; neighbours 1 P at 1.49 Å, 2 Li at 1.89–1.92 Å
O ×2 at 0.9201 0.1170 0.2921; neighbours 2 P at 1.60 Å
O ×2 at 0.0689 0.0680 0.1093; neighbours 1 P at 1.50 Å, 2 Li at 1.93 Å
O ×2 at 0.4774 0.1350 0.2308; neighbours 1 P at 1.57 Å, 2 Mn at 1.99–2.27 Å, 1 Li at 2.47 Å
O ×2 at 0.7007 0.1861 0.4040; neighbours 1 P at 1.54 Å, 1 Mn at 1.94 Å, 1 Li at 1.98 Å
O ×2 at 0.1804 0.1616 0.3124; neighbours 1 P at 1.52 Å, 1 Li at 1.94 Å, 1 Mn at 2.11 Å
O ×2 at 0.9317 0.2157 0.5186; neighbours 1 P at 1.50 Å, 1 Li at 1.90 Å, 1 Mn at 2.26 Å
O ×2 at 0.4313 0.2824 0.4857; neighbours 1 P at 1.52 Å, 2 Li at 2.00–2.16 Å, 1 Mn at 2.27 Å
O ×2 at 0.6654 0.3340 0.6892; neighbours 1 P at 1.51 Å, 1 Li at 1.99 Å, 1 Mn at 2.12 Å
O ×2 at 0.1997 0.3274 0.5826; neighbours 1 P at 1.50 Å, 2 Li at 1.97–2.41 Å, 1 Mn at 2.11 Å
O ×2 at 0.9691 0.3770 0.7867; neighbours 1 P at 1.54 Å, 2 Mn at 2.18–2.21 Å, 1 Li at 2.29 Å
O ×2 at 0.4112 0.3830 0.7107; neighbours 2 P at 1.60 Å
O ×2 at 0.5645 0.4438 0.8917; neighbours 1 P at 1.49 Å, 2 Li at 1.89–1.93 Å
O ×2 at 0.2232 0.4775 0.9269; neighbours 1 P at 1.49 Å, 2 Li at 1.87–1.92 Å
O ×2 at 0.8616 0.2766 0.0008; neighbours 1 P at 1.54 Å, 2 Li at 1.96–2.35 Å, 1 Mn at 2.13 Å
O ×2 at 0.6630 0.3208 0.1511; neighbours 1 P at 1.52 Å, 1 Li at 1.94 Å, 1 Mn at 2.19 Å
O ×2 at 0.8944 0.4022 0.2222; neighbours 2 P at 1.59 Å
O ×2 at 0.4247 0.4137 0.2759; neighbours 1 P at 1.55 Å, 2 Mn at 2.00–2.19 Å
O ×2 at 0.1395 0.3885 0.1518; neighbours 1 P at 1.52 Å, 1 Mn at 2.05 Å, 1 Li at 2.16 Å
O ×2 at 0.9299 0.5187 0.6216; neighbours 1 P at 1.49 Å, 2 Li at 1.87–2.00 Å
O ×2 at 0.6511 0.4638 0.4337; neighbours 1 P at 1.52 Å, 1 Mn at 1.89 Å
Volume 509.0 Å³ per formula unit, formation energy -11601 kJ/mol

---

### Mg6VW
Space group Amm2 (No. 38), 16 atoms in the conventional cell
Cell: a = 4.897 Å, b = 5.811 Å, c = 10.797 Å
Mg ×4 at 0.5000 0.2503 0.4232; neighbours 8 Mg at 2.90–3.06 Å, 2 V at 3.04–3.09 Å, 2 W at 3.06–3.07 Å
Mg ×4 at 0.0000 0.7443 0.0862; neighbours 8 Mg at 2.84–3.25 Å, 2 W at 2.99 Å, 2 V at 3.01 Å
Mg ×2 at 0.0000 0.0000 0.3187; neighbours 10 Mg at 2.91–3.22 Å, 2 V at 2.92 Å
Mg ×2 at 0.0000 0.5000 0.3181; neighbours 10 Mg at 2.88–3.25 Å, 2 W at 2.90 Å
V ×2 at 0.5000 0.0000 0.1710; neighbours 2 W at 2.91 Å, 10 Mg at 2.92–3.09 Å
W ×2 at 0.5000 0.5000 0.1741; neighbours 10 Mg at 2.90–3.07 Å, 2 V at 2.91 Å
Volume 153.6 Å³ per formula unit, formation energy 318 kJ/mol